## Crystal structure (computed, from a machine-learned potential, ±1.2 kcal/mol per atom)

Gd6Mn23
Space group Fm-3m (No. 225), 116 atoms in the conventional cell
Cell: a = 12.448 Å
Gd ×24 at 0.0000 0.5000 0.2040; neighbours 13 Mn at 3.04–3.68 Å, 4 Gd at 3.59 Å
Mn ×4 at 0.0000 0.5000 0.5000; neighbours 8 Mn at 2.59 Å, 6 Gd at 3.68 Å
Mn ×24 at 0.7500 0.7500 0.0000; neighbours 8 Mn at 2.55–2.73 Å, 4 Gd at 3.16 Å
Mn ×32 at 0.6201 0.6201 0.8799; neighbours 10 Mn at 2.59–2.99 Å, 3 Gd at 3.04 Å
Mn ×32 at 0.8239 0.8239 0.6761; neighbours 9 Mn at 2.55–2.72 Å, 3 Gd at 3.12 Å
Volume 482.2 Å³ per formula unit, formation energy -12 kcal/mol

* * *

## Crystal structures

### GdMn2
Space group Fd-3m (No. 227), 24 atoms in the conventional cell, origin choice 2
Cell: a = 7.742 Å
Gd ×8 at 0.1250 0.6250 0.1250
Mn ×16 at 0.2500 0.7500 0.5000
Volume 58.0 Å³ per formula unit, formation energy 0 kcal/mol

---

### NaGdMn4O12
Space group P1 (No. 1), 18 atoms in the conventional cell
Cell: a = 5.394 Å, b = 5.585 Å, c = 7.369 Å, α = 90.45 °, β = 90.05 °, γ = 108.81 °
Na ×1 at 0.8366 0.8983 0.0027
Gd ×1 at 0.5660 0.5820 0.5008
Mn ×1 at 0.0101 0.4850 0.7640
Mn ×1 at 0.0169 0.4933 0.2383
Mn ×1 at 0.4472 0.0823 0.2679
Mn ×1 at 0.4022 0.0680 0.7896
O ×1 at 0.2692 0.2787 0.7059
O ×1 at 0.8030 0.6639 0.7594
O ×1 at 0.8177 0.6809 0.2477
O ×1 at 0.2729 0.2809 0.2905
O ×1 at 0.7316 0.1752 0.8108
O ×1 at 0.3109 0.7669 0.6930
O ×1 at 0.3300 0.7558 0.2992
O ×1 at 0.7419 0.2026 0.1641
O ×1 at 0.1181 0.5194 0.9938
O ×1 at 0.9417 0.4299 0.4911
O ×1 at 0.2936 0.0131 0.9987
O ×1 at 0.5789 0.1350 0.4825
Volume 210.2 Å³ per formula unit, formation energy -699 kcal/mol

---

### NiGd2MnO6
Space group P2_1/c (No. 14), 20 atoms in the conventional cell
Cell: a = 5.254 Å, b = 5.539 Å, c = 9.143 Å, β = 124.76 °
Gd ×4 at 0.7328 0.0671 0.7494
Mn ×2 at 0.0000 0.5000 0.0000
Ni ×2 at 0.5000 0.5000 0.5000
O ×4 at 0.8553 0.4706 0.7579
O ×4 at 0.7628 0.7902 0.9484
O ×4 at 0.6568 0.3103 0.9519
Volume 109.3 Å³ per formula unit, formation energy -654 kcal/mol

---

### GdMn2O4
Space group C2/c (No. 15), 28 atoms in the conventional cell
Cell: a = 6.925 Å, b = 9.583 Å, c = 6.030 Å, β = 123.28 °
Gd ×4 at 0.0000 0.8861 0.7500
Mn ×4 at 0.2500 0.7500 0.5000
Mn ×4 at 0.0000 0.5000 0.5000
O ×8 at 0.2705 0.4516 0.9416
O ×8 at 0.9599 0.2787 0.9644
Volume 83.6 Å³ per formula unit, formation energy -427 kcal/mol